## Relaxed crystal structures (computed, ±1.2 kcal/mol per atom)

### TmNiSn2
Space group Pnma (No. 62), 48 atoms in the conventional cell
Cell: a = 15.867 Å, b = 4.380 Å, c = 14.289 Å
Tm ×4 at 0.3500 0.7500 0.4715; neighbours 9 Sn at 3.06–3.87 Å, 6 Ni at 3.24–3.39 Å, 4 Tm at 3.68–4.38 Å
Tm ×4 at 0.8722 0.7500 0.7723; neighbours 5 Ni at 3.05–3.60 Å, 9 Sn at 3.07–3.43 Å, 4 Tm at 3.68–4.38 Å
Tm ×4 at 0.6458 0.7500 0.8976; neighbours 4 Ni at 3.08–3.18 Å, 9 Sn at 3.08–3.51 Å, 4 Tm at 3.74–4.38 Å
Ni ×4 at 0.0524 0.7500 0.1055; neighbours 5 Sn at 2.50–2.70 Å, 5 Tm at 3.05–3.39 Å
Ni ×4 at 0.3073 0.7500 0.2443; neighbours 5 Sn at 2.46–2.75 Å, 5 Tm at 3.08–3.60 Å
Ni ×4 at 0.7994 0.7500 0.5472; neighbours 5 Sn at 2.50–2.63 Å, 5 Tm at 3.18–3.42 Å
Sn ×4 at 0.6829 0.7500 0.6776; neighbours 3 Ni at 2.46–2.63 Å, 3 Sn at 2.93–3.21 Å, 4 Tm at 3.10–3.30 Å
Sn ×4 at 0.9570 0.7500 0.5514; neighbours 1 Ni at 2.50 Å, 4 Sn at 2.97–3.24 Å, 4 Tm at 3.08–3.51 Å
Sn ×4 at 0.5205 0.7500 0.5800; neighbours 3 Ni at 2.50–2.70 Å, 5 Sn at 2.93–3.43 Å, 4 Tm at 3.09–3.16 Å
Sn ×4 at 0.2141 0.7500 0.1033; neighbours 3 Ni at 2.50–2.57 Å, 6 Tm at 3.06–3.13 Å
Sn ×4 at 0.4698 0.7500 0.2357; neighbours 2 Ni at 2.58–2.62 Å, 5 Tm at 3.37–3.87 Å, 2 Sn at 3.43 Å
Sn ×4 at 0.1751 0.7500 0.3689; neighbours 3 Ni at 2.53–2.75 Å, 4 Tm at 3.07–3.37 Å, 4 Sn at 3.21–3.24 Å
Volume 82.7 Å³ per formula unit, formation energy −60 kcal/mol

### LaHSe3O10
Space group Pbca (No. 61), 120 atoms in the conventional cell
Cell: a = 7.167 Å, b = 10.746 Å, c = 23.011 Å
La ×8 at 0.0501 0.4577 0.0903; neighbours 8 O at 2.41–2.75 Å
H ×8 at 0.0320 0.2837 0.2296; neighbours 1 O at 0.98 Å
Se ×8 at 0.0819 0.7791 0.1763; neighbours 3 O at 1.65–1.77 Å
Se ×8 at 0.0676 0.6183 0.3820; neighbours 3 O at 1.65–1.81 Å
Se ×8 at 0.1981 0.1797 0.0072; neighbours 3 O at 1.64–1.86 Å
O ×8 at 0.1427 0.0364 0.2414; neighbours 1 O at 1.21 Å
O ×8 at 0.2397 0.5027 0.7801; neighbours 1 O at 1.21 Å
O ×8 at 0.0843 0.6320 0.1551; neighbours 1 Se at 1.65 Å, 1 La at 2.41 Å
O ×8 at 0.9130 0.2588 0.2475; neighbours 1 H at 0.98 Å, 1 Se at 1.77 Å
O ×8 at 0.0998 0.6011 0.0061; neighbours 1 Se at 1.68 Å, 2 La at 2.50–2.55 Å
O ×8 at 0.1190 0.0785 0.0680; neighbours 2 Se at 1.81–1.86 Å, 1 La at 2.75 Å
O ×8 at 0.1303 0.7578 0.4062; neighbours 1 Se at 1.66 Å, 1 La at 2.51 Å
O ×8 at 0.3036 0.8275 0.1696; neighbours 1 Se at 1.68 Å, 1 La at 2.53 Å
O ×8 at 0.2285 0.5230 0.4073; neighbours 1 Se at 1.65 Å, 1 La at 2.41 Å
O ×8 at 0.2574 0.3078 0.0417; neighbours 1 Se at 1.64 Å, 1 La at 2.46 Å
Volume 221.5 Å³ per formula unit, formation energy −465 kcal/mol

### K2NiH12C4O14
Space group P2_1/c (No. 14), 66 atoms in the conventional cell
Cell: a = 8.607 Å, b = 6.624 Å, c = 13.250 Å, β = 118.69 °
K ×4 at 0.1794 0.3432 0.6210; neighbours 9 O at 2.71–3.47 Å
Ni ×2 at 0.5000 0.0000 0.5000; neighbours 6 O at 2.02–2.08 Å
H ×4 at 0.5550 0.0769 0.1580; neighbours 1 O at 0.97 Å
H ×4 at 0.7155 0.7148 0.6157; neighbours 1 O at 0.97 Å
H ×4 at 0.0745 0.9182 0.6494; neighbours 1 O at 0.98 Å
H ×4 at 0.1795 0.4146 0.8514; neighbours 1 O at 0.99 Å
H ×4 at 0.0898 0.4987 0.2645; neighbours 1 O at 0.97 Å
H ×4 at 0.4418 0.9923 0.7291; neighbours 1 O at 0.97 Å
C ×4 at 0.2727 0.6735 0.4570; neighbours 2 O at 1.25–1.26 Å, 1 C at 1.55 Å
C ×4 at 0.2453 0.6889 0.0420; neighbours 2 O at 1.24–1.27 Å, 1 C at 1.55 Å
O ×4 at 0.3373 0.5288 0.0726; neighbours 1 C at 1.27 Å, 1 Ni at 2.05 Å, 1 K at 3.03 Å
O ×4 at 0.5001 0.0152 0.8115; neighbours 2 H at 0.97 Å, 2 K at 2.71–3.47 Å
O ×4 at 0.9771 0.5151 0.8187; neighbours 2 H at 0.97 Å, 1 K at 2.86 Å
O ×4 at 0.8178 0.4832 0.5786; neighbours 1 C at 1.25 Å, 2 K at 2.89–3.03 Å
O ×4 at 0.8646 0.2581 0.9280; neighbours 1 C at 1.24 Å, 2 K at 2.77–2.81 Å
O ×4 at 0.2915 0.3538 0.8632; neighbours 2 H at 0.97 Å, 1 Ni at 2.08 Å, 1 K at 2.87 Å
O ×4 at 0.6150 0.2658 0.5716; neighbours 1 C at 1.26 Å, 1 Ni at 2.02 Å
Volume 331.3 Å³ per formula unit, formation energy −1007 kcal/mol

---

## Relaxed crystal structure (±0.03 eV/atom)

### Li6MnAlO6
Space group C2/c (No. 15), 56 atoms in the conventional cell
Cell: a = 5.461 Å, b = 8.974 Å, c = 9.633 Å, β = 92.23 °
Li ×8 at 0.6296 0.3122 0.5774; neighbours 4 O at 1.88–2.03 Å
Li ×8 at 0.2245 0.8428 0.0797; neighbours 4 O at 1.84–2.10 Å
Li ×8 at 0.6553 0.9708 0.0729; neighbours 4 O at 1.88–1.93 Å
Mn ×4 at 0.5000 0.5031 0.7500; neighbours 6 O at 1.96–2.26 Å
Al ×4 at 0.5000 0.1611 0.2500; neighbours 6 O at 1.87–2.05 Å
O ×8 at 0.1890 0.8537 0.8618; neighbours 4 Li at 1.89–2.10 Å, 1 Mn at 1.98 Å, 1 Al at 2.05 Å
O ×8 at 0.6113 0.3290 0.3666; neighbours 4 Li at 1.88–2.03 Å, 1 Al at 1.96 Å, 1 Mn at 1.96 Å
O ×8 at 0.6595 0.9711 0.8725; neighbours 4 Li at 1.84–1.93 Å, 1 Al at 1.87 Å, 1 Mn at 2.26 Å
Volume 117.9 Å³ per formula unit, formation energy -2.314 eV/atom